Crystal structure (calculated, machine-learned potential, ±0.03 eV per atom)

### Fe6O5F7
Space group C2 (No. 5), 36 atoms in the conventional cell
Cell: a = 6.425 Å, b = 6.718 Å, c = 9.119 Å, β = 90.43 °
Fe ×2 at 0.5000 0.5001 0.5000; neighbours 2 O at 1.93 Å, 4 F at 2.10 Å
Fe ×4 at 0.0328 0.0111 0.1585; neighbours 2 O at 1.85–1.89 Å, 4 F at 1.98–2.06 Å
Fe ×4 at 0.4876 0.0047 0.3448; neighbours 3 O at 1.89–1.95 Å, 3 F at 2.03–2.18 Å
Fe ×2 at 0.5000 0.9710 0.0000; neighbours 3 O at 1.89–1.92 Å, 3 F at 2.05–2.20 Å
O ×2 at 0.5000 0.6898 0.0000; neighbours 3 Fe at 1.89 Å
O ×4 at 0.6998 0.0037 0.4966; neighbours 3 Fe at 1.89–1.94 Å
O ×4 at 0.6803 0.9995 0.8337; neighbours 3 Fe at 1.85–1.95 Å
F ×4 at 0.5063 0.7011 0.3238; neighbours 3 Fe at 1.98–2.10 Å
F ×4 at 0.7132 0.9952 0.1673; neighbours 3 Fe at 2.05–2.18 Å
F ×4 at 0.5070 0.3050 0.3202; neighbours 3 Fe at 2.03–2.10 Å
F ×2 at 0.5000 0.2981 0.0000; neighbours 3 Fe at 2.04–2.20 Å
Volume 196.8 Å³ per formula unit, formation energy −38.36 eV per formula unit


Crystal structure (±3 kJ/mol per atom)

Fe4OF7
Space group P2_1/m (No. 11), 24 atoms in the conventional cell
Cell: a = 6.399 Å, b = 6.661 Å, c = 7.285 Å, β = 115.59 °
Fe ×2 at 0.3892 0.2500 0.7626; neighbours 5 F at 1.99–2.22 Å, 1 O at 2.07 Å
Fe ×2 at 0.8653 0.2500 0.7651; neighbours 1 O at 1.81 Å, 5 F at 1.99–2.09 Å
Fe ×2 at 0.1292 0.7500 0.7580; neighbours 1 O at 1.94 Å, 5 F at 2.08–2.11 Å
Fe ×2 at 0.6252 0.7500 0.7504; neighbours 6 F at 1.97–2.09 Å
O ×2 at 0.7420 0.2500 0.9469; neighbours 3 Fe at 1.81–2.07 Å
F ×2 at 0.2061 0.2500 0.9469; neighbours 3 Fe at 1.99–2.13 Å
F ×4 at 0.3772 0.9521 0.7505; neighbours 3 Fe at 1.99–2.10 Å
F ×4 at 0.8643 0.9539 0.7317; neighbours 3 Fe at 1.99–2.11 Å
F ×2 at 0.0132 0.2500 0.5589; neighbours 3 Fe at 2.08–2.22 Å
F ×2 at 0.5388 0.2500 0.5495; neighbours 3 Fe at 1.97–2.15 Å
Volume 140.0 Å³ per formula unit, formation energy -2706 kJ/mol